## Relaxed crystal structure (calculated, from a machine-learned potential, ±0.03 eV per atom)

GdI3O9
Space group P2_1/c (No. 14), 52 atoms in the conventional cell
Cell: a = 8.720 Å, b = 5.872 Å, c = 16.485 Å, β = 114.69 °
Gd ×4 at 0.6414 0.2254 0.6002; neighbours 9 O at 2.33–2.90 Å
I ×4 at 0.8576 0.8567 0.5225; neighbours 4 O at 1.81–2.35 Å, 1 I at 3.33 Å
I ×4 at 0.9185 0.9059 0.8006; neighbours 3 O at 1.81–1.82 Å
I ×4 at 0.4276 0.6846 0.6483; neighbours 3 O at 1.81 Å
O ×4 at 0.9010 0.0297 0.6208; neighbours 1 I at 1.81 Å, 1 Gd at 2.43 Å
O ×4 at 0.3690 0.1030 0.5084; neighbours 1 I at 1.84 Å, 2 Gd at 2.33–2.61 Å
O ×4 at 0.8567 0.0817 0.4452; neighbours 2 I at 1.83–2.35 Å
O ×4 at 0.8423 0.1847 0.7553; neighbours 1 I at 1.81 Å, 1 Gd at 2.43 Å
O ×4 at 0.8385 0.9087 0.8857; neighbours 1 I at 1.81 Å
O ×4 at 0.1354 0.9981 0.8662; neighbours 1 I at 1.82 Å, 1 Gd at 2.40 Å
O ×4 at 0.5611 0.4409 0.6996; neighbours 1 I at 1.82 Å, 1 Gd at 2.40 Å
O ×4 at 0.3988 0.5951 0.5377; neighbours 1 I at 1.81 Å, 2 Gd at 2.40–2.90 Å
O ×4 at 0.5939 0.8938 0.6706; neighbours 1 I at 1.82 Å, 1 Gd at 2.39 Å
Volume 191.7 Å³ per formula unit, formation energy −14.33 eV per formula unit

---

### Li3MnVP3O12
Space group P1 (No. 1), 80 atoms in the conventional cell
Cell: a = 8.312 Å, b = 8.820 Å, c = 14.343 Å, α = 106.84 °, β = 90.79 °, γ = 116.62 °
Li: neighbours 4 O at 1.87–2.20 Å
Mn: neighbours 6 O at 1.86–2.25 Å
V: neighbours 6 O at 1.91–2.08 Å
P: neighbours 4 O at 1.48–1.59 Å
O: neighbours 1 P at 1.48–1.59 Å, 0 to 2 Li at 1.87–2.20 Å, 0 to 1 V at 1.91–2.08 Å, 0 to 1 Mn at 1.86–2.25 Å
Volume 221.7 Å³ per formula unit, formation energy −51.11 eV per formula unit